# Relaxed crystal structures (calculated, machine-learned potential, ±0.03 eV per atom)

NaClO3
Space group P1 (No. 1), 20 atoms in the conventional cell
Cell: a = 7.356 Å, b = 7.357 Å, c = 10.365 Å, α = 110.53 °, β = 90.17 °, γ = 119.96 °
Na ×1 at 0.3521 0.8997 0.0204
Na ×1 at 0.6185 0.4728 0.0211
Na ×1 at 0.9211 0.3461 0.7681
Na ×1 at 0.0455 0.1659 0.0205
Cl ×1 at 0.9354 0.7274 0.9116
Cl ×1 at 0.6820 0.1207 0.9114
Cl ×1 at 0.2890 0.4738 0.9116
Cl ×1 at 0.3961 0.2932 0.1931
O ×1 at 0.7837 0.9331 0.5673
O ×1 at 0.8964 0.2892 0.2697
O ×1 at 0.1364 0.4179 0.5667
O ×1 at 0.7959 0.7794 0.5746
O ×1 at 0.8928 0.8708 0.2695
O ×1 at 0.3750 0.7786 0.3405
O ×1 at 0.4859 0.2816 0.5692
O ×1 at 0.4782 0.8738 0.2690
O ×1 at 0.0603 0.9339 0.3401
O ×1 at 0.6516 0.2861 0.5638
O ×1 at 0.2982 0.5902 0.5742
O ×1 at 0.9060 0.4658 0.3376
Volume 111.0 Å³ per formula unit, formation energy -3.97 eV per formula unit

---

TiP4O12
Space group C2/c (No. 15), 68 atoms in the conventional cell
Cell: a = 8.015 Å, b = 11.302 Å, c = 9.260 Å, β = 93.61 °
Ti ×4 at 0.5000 0.3818 0.7500
P ×8 at 0.2417 0.0348 0.5313
P ×8 at 0.4502 0.1704 0.9642
O ×8 at 0.1611 0.1122 0.4152
O ×8 at 0.1348 0.9993 0.6504
O ×8 at 0.3024 0.0759 0.9477
O ×8 at 0.3932 0.2590 0.8477
O ×8 at 0.5049 0.2092 0.3901
O ×8 at 0.4011 0.9044 0.1047
Volume 209.3 Å³ per formula unit, formation energy -42.58 eV per formula unit